# Crystal structures (computed, ±5 kJ/mol per atom)

### Ba2As2S5
Space group Pca2_1 (No. 29), 72 atoms in the conventional cell
Cell: a = 17.197 Å, b = 9.191 Å, c = 11.869 Å
Ba ×4 at 0.9272 0.5021 0.9786; neighbours 9 S at 3.16–3.99 Å
Ba ×4 at 0.6756 0.0002 0.8253; neighbours 9 S at 3.19–3.66 Å
Ba ×4 at 0.6781 0.4875 0.8319; neighbours 9 S at 3.12–4.06 Å
Ba ×4 at 0.9251 0.0049 0.9909; neighbours 9 S at 3.16–3.68 Å
As ×4 at 0.0060 0.7798 0.7524; neighbours 3 S at 2.21–2.25 Å
As ×4 at 0.7401 0.7719 0.5610; neighbours 3 S at 2.19–2.26 Å, 1 As at 2.73 Å
As ×4 at 0.8702 0.2718 0.6791; neighbours 3 S at 2.24–2.34 Å
As ×4 at 0.6282 0.6407 0.1391; neighbours 3 S at 2.24–2.45 Å, 1 As at 2.73 Å
S ×4 at 0.9258 0.7087 0.4755; neighbours 1 As at 2.24 Å, 4 Ba at 3.18–3.68 Å
S ×4 at 0.5391 0.4517 0.2069; neighbours 2 As at 2.30–2.45 Å, 3 Ba at 3.31–4.06 Å
S ×4 at 0.7875 0.4451 0.5976; neighbours 2 As at 2.34–2.36 Å, 3 Ba at 3.23–3.99 Å
S ×4 at 0.3832 0.7391 0.1578; neighbours 1 As at 2.24 Å, 4 Ba at 3.12–3.27 Å
S ×4 at 0.6960 0.7453 0.3830; neighbours 1 As at 2.26 Å, 4 Ba at 3.27–3.42 Å
S ×4 at 0.6317 0.7341 0.6569; neighbours 1 As at 2.21 Å, 4 Ba at 3.17–3.32 Å
S ×4 at 0.5028 0.0195 0.2429; neighbours 1 As at 2.21 Å, 3 Ba at 3.20–3.28 Å
S ×4 at 0.6810 0.2552 0.3519; neighbours 1 As at 2.24 Å, 4 Ba at 3.24–3.42 Å
S ×4 at 0.4477 0.7512 0.4287; neighbours 1 As at 2.25 Å, 4 Ba at 3.20–3.35 Å
S ×4 at 0.7438 0.0080 0.0753; neighbours 1 As at 2.19 Å, 3 Ba at 3.19–3.28 Å
Volume 234.5 Å³ per formula unit, formation energy -1136 kJ/mol

### Ba3SbAs
Space group P1 (No. 1), 5 atoms in the conventional cell
Cell: a = 6.181 Å, b = 6.197 Å, c = 6.206 Å, α = 83.64 °, β = 83.48 °, γ = 83.29 °
Ba ×1 at 0.3491 0.5706 0.9978; neighbours 2 As at 3.21–3.29 Å, 2 Sb at 3.49–3.53 Å, 6 Ba at 4.05–4.72 Å
Ba ×1 at 0.5712 0.9972 0.3490; neighbours 2 As at 3.20–3.29 Å, 2 Sb at 3.49–3.53 Å, 6 Ba at 4.05–4.72 Å
Ba ×1 at 0.9975 0.3477 0.5710; neighbours 2 As at 3.20–3.29 Å, 2 Sb at 3.49–3.53 Å, 6 Ba at 4.05–4.71 Å
Sb ×1 at 0.0865 0.0873 0.0854; neighbours 6 Ba at 3.49–3.53 Å
As ×1 at 0.4957 0.4972 0.4967; neighbours 6 Ba at 3.20–3.29 Å
Volume 233.4 Å³ per formula unit, formation energy -521 kJ/mol